Relaxed crystal structure (calculated, ±1.5 kcal/mol per atom)

### U2Ru2Sn
Space group P4/mbm (No. 127), 10 atoms in the conventional cell
Cell: a = 7.493 Å, c = 3.520 Å
U ×4 at 0.3310 0.8310 0.5000
Sn ×2 at 0.0000 0.0000 0.0000
Ru ×4 at 0.3632 0.1368 0.0000
Volume 98.8 Å³ per formula unit, formation energy -44 kcal/mol